# Coordination of Cd by I alone, 65 crystal sites (computed, machine-learned potential)

neighbours: 6, 4, 5, 3, other
share: 66%, 26%, 3%, 3%, 2%

* * *

# Coordination of Cd by N alone, 169 crystal sites

neighbours,share
4,47%
6,23%
3,12%
2,9%
5,7%
other,2%

* * *

# Coordination of Cd by S alone, 243 crystal sites

| neighbours | share |
| --- | --- |
| 4 | 77% |
| 6 | 20% |
| other | 3% |

* * *

# Coordination of Ce by I alone, 29 crystal sites

| neighbours | share |
| --- | --- |
| 6 | 48% |
| 8 | 17% |
| 4 | 17% |
| 5 | 10% |
| 7 | 7% |

* * *

# Coordination of Ce by N alone, 42 crystal sites

neighbours  share
6           43%
9           17%
8           17%
7           17%
10          2%
11          2%
13          2%

* * *

# Coordination of Co by F alone, 284 crystal sites

neighbours,share
6,97%
other,3%